# Relaxed crystal structures (computed, machine-learned potential, ±0.05 eV/atom)

### ScWRu2
Space group Fm-3m (No. 225), 16 atoms in the conventional cell
Cell: a = 6.249 Å
Sc ×4 at 0.5000 0.5000 0.0000
Ru ×8 at 0.7500 0.7500 0.7500
W ×4 at 0.5000 0.0000 0.0000
Volume 61.0 Å³ per formula unit, formation energy −0.251 eV/atom
Same arrangement of atoms: NbFe2Al, Lu2RhPd, NaPd2Hg, YHf2Pb

### Mg6NiSiO8
Space group Amm2 (No. 38), 32 atoms in the conventional cell
Cell: a = 8.474 Å, b = 6.037 Å, c = 5.955 Å
Mg ×2 at 0.0000 0.0000 0.4963
Mg ×2 at 0.5000 0.0000 0.4866
Mg ×8 at 0.7574 0.2508 0.7479
Si ×2 at 0.5000 0.0000 0.9699
Ni ×2 at 0.0000 0.0000 0.9906
O ×4 at 0.7132 0.0000 0.0025
O ×4 at 0.7470 0.0000 0.4980
O ×4 at 0.0000 0.2519 0.7443
O ×4 at 0.5000 0.7146 0.2877
Volume 152.3 Å³ per formula unit, formation energy −2.597 eV/atom

### Li4Co2MnO7
Space group P1 (No. 1), 28 atoms in the conventional cell
Cell: a = 4.859 Å, b = 5.704 Å, c = 8.521 Å, α = 91.08 °, β = 95.37 °, γ = 106.80 °
Li ×1 at 0.8459 0.2205 0.7042
Li ×1 at 0.7270 0.9173 0.4517
Li ×1 at 0.2813 0.0634 0.5794
Li ×1 at 0.1466 0.7794 0.2987
Li ×1 at 0.5712 0.6430 0.1463
Li ×1 at 0.0013 0.5065 0.9807
Li ×1 at 0.4352 0.3710 0.8374
Li ×1 at 0.8545 0.7081 0.7071
Mn ×1 at 0.9975 0.9949 0.9921
Mn ×1 at 0.5733 0.1466 0.1462
Co ×1 at 0.7140 0.4296 0.4318
Co ×1 at 0.4286 0.8563 0.8546
Co ×1 at 0.2855 0.5724 0.5736
Co ×1 at 0.1421 0.2856 0.2880
O ×1 at 0.1501 0.0309 0.8044
O ×1 at 0.9971 0.7251 0.4981
O ×1 at 0.5476 0.8774 0.6519
O ×1 at 0.4212 0.5807 0.3651
O ×1 at 0.8515 0.4402 0.2205
O ×1 at 0.2858 0.3014 0.0826
O ×1 at 0.7180 0.1644 0.9403
O ×1 at 0.5617 0.3982 0.6266
O ×1 at 0.4300 0.1246 0.3439
O ×1 at 0.0016 0.2701 0.4885
O ×1 at 0.8559 0.9859 0.2050
O ×1 at 0.2877 0.8452 0.0668
O ×1 at 0.7199 0.7059 0.9339
O ×1 at 0.1682 0.5553 0.7808
Volume 112.4 Å³ per formula unit, formation energy −1.909 eV/atom

---

# Crystal structures of Sc19Ru4Br28 (±30 kJ/mol)

A) Cm, 1312.9 Å³ per formula unit, energy above the lowest 0.0 kJ/mol
   Sc: 3 to 6 Br at 2.61–3.02 Å
   Ru: 3 Ru at 3.07 Å
   Br: 2 to 4 Sc at 2.61–3.02 Å
B) R3m, 1313.1 Å³ per formula unit, energy above the lowest 0.5 kJ/mol
   Sc: 3 to 6 Br at 2.63–3.02 Å
   Ru: 3 Ru at 3.07 Å
   Br: 2 to 4 Sc at 2.63–3.02 Å

---

# Crystal structures of MgSc2Ru (±0.6 kcal/mol)

A) P4/mmm, 79.6 Å³ per formula unit, relative energy 0.0 kcal/mol; a = 3.247 Å, c = 7.546 Å
   Mg (0.000, 0.000, 0.500): 8 Sc at 3.22 Å, 4 Mg at 3.25 Å
   Sc (0.500, 0.500, 0.799): 4 Ru at 2.75 Å, 5 Sc at 3.04–3.25 Å, 4 Mg at 3.22 Å
   Ru (0.000, 0.000, 0.000): 8 Sc at 2.75 Å, 4 Ru at 3.25 Å
B) Fm-3m, 74.3 Å³ per formula unit, relative energy 11.1 kcal/mol; a = 6.673 Å
   Mg (0.000, 0.000, 0.000): 8 Sc at 2.89 Å, 6 Ru at 3.34 Å
   Sc (0.250, 0.750, 0.250): 4 Mg at 2.89 Å, 4 Ru at 2.89 Å, 6 Sc at 3.34 Å
   Ru (0.000, 0.500, 0.000): 8 Sc at 2.89 Å, 6 Mg at 3.34 Å

---

# Isostructural Sc2RuR, R = Rh, Pd, Ag and Cd, Fm-3m (No. 225) (±0.05 eV per atom)

| compound | a (Å) | volume per formula unit (Å³) | R–Sc distance (Å) | formation energy from the elements (eV per formula unit) |
| --- | --- | --- | --- | --- |
| Sc2RuRh | 6.376 | 64.8 | 2.76 | -3.27 |
| Sc2RuPd | 6.440 | 66.8 | 2.79 | -3.15 |
| Sc2RuAg | 6.562 | 70.6 | 2.84 | -1.63 |
| Sc2RuCd | 6.661 | 73.9 | 2.88 | -1.52 |